Relaxed crystal structure (calculated, from a machine-learned potential, ±0.03 eV per atom)

### SbIO2F8
Space group P2_1/c (No. 14), 48 atoms in the conventional cell
Cell: a = 5.535 Å, b = 9.821 Å, c = 12.337 Å, β = 101.04 °
Sb ×4 at 0.5021 0.7448 0.4922
I ×4 at 0.7785 0.9927 0.6841
O ×4 at 0.2959 0.5852 0.9436
O ×4 at 0.4020 0.1566 0.3606
F ×4 at 0.6083 0.1701 0.1465
F ×4 at 0.8762 0.9106 0.8164
F ×4 at 0.2359 0.3317 0.0536
F ×4 at 0.6943 0.5982 0.5491
F ×4 at 0.5317 0.0661 0.7424
F ×4 at 0.0307 0.8678 0.2524
F ×4 at 0.0549 0.5751 0.1465
F ×4 at 0.7656 0.3135 0.4507
Volume 164.5 Å³ per formula unit, formation energy -19.42 eV per formula unit

---

Relaxed crystal structures (±0.04 eV/atom)

MgUS2O21
Space group P1 (No. 1), 50 atoms in the conventional cell
Cell: a = 6.813 Å, b = 6.822 Å, c = 14.467 Å, α = 88.09 °, β = 88.76 °, γ = 73.86 °
Mg ×1 at 0.9150 0.3629 0.4665; neighbours 6 O at 1.95–2.32 Å
Mg ×1 at 0.3745 0.9092 0.9664; neighbours 6 O at 1.96–2.31 Å
U ×1 at 0.8278 0.2028 0.2302; neighbours 7 O at 1.77–2.74 Å
U ×1 at 0.2059 0.8291 0.7316; neighbours 7 O at 1.77–2.72 Å
S ×1 at 0.3366 0.1469 0.1582; neighbours 4 O at 1.43–1.50 Å
S ×1 at 0.8300 0.6854 0.3066; neighbours 4 O at 1.43–1.50 Å
S ×1 at 0.6883 0.8360 0.8058; neighbours 4 O at 1.43–1.50 Å
S ×1 at 0.1448 0.3379 0.6588; neighbours 4 O at 1.43–1.50 Å
O ×1 at 0.4159 0.9801 0.0932; neighbours 1 S at 1.48 Å, 1 Mg at 1.96 Å
O ×1 at 0.9343 0.6068 0.3948; neighbours 1 S at 1.48 Å, 1 Mg at 1.96 Å
O ×1 at 0.6124 0.9387 0.8938; neighbours 1 S at 1.49 Å, 1 Mg at 1.97 Å
O ×1 at 0.9717 0.4069 0.5946; neighbours 1 S at 1.48 Å, 1 Mg at 1.95 Å
O ×1 at 0.5076 0.1539 0.2196; neighbours 1 S at 1.49 Å, 1 U at 2.31 Å
O ×1 at 0.8919 0.5170 0.2382; neighbours 1 S at 1.50 Å, 1 U at 2.31 Å
O ×1 at 0.5176 0.9005 0.7375; neighbours 1 S at 1.50 Å, 1 U at 2.31 Å
O ×1 at 0.1501 0.5137 0.7162; neighbours 1 S at 1.49 Å, 1 U at 2.31 Å
O ×1 at 0.1821 0.0922 0.2217; neighbours 1 S at 1.50 Å, 1 U at 2.32 Å
O ×1 at 0.9110 0.8524 0.2685; neighbours 1 S at 1.48 Å, 1 U at 2.35 Å
O ×1 at 0.8560 0.9164 0.7683; neighbours 1 S at 1.48 Å, 1 U at 2.34 Å
O ×1 at 0.1001 0.1835 0.7260; neighbours 1 S at 1.50 Å, 1 U at 2.32 Å
O ×1 at 0.2493 0.3383 0.1108; neighbours 1 S at 1.43 Å
O ×1 at 0.6129 0.7503 0.3203; neighbours 1 S at 1.43 Å
O ×1 at 0.7523 0.6185 0.8192; neighbours 1 S at 1.43 Å
O ×1 at 0.3338 0.2556 0.6100; neighbours 1 S at 1.43 Å
O ×1 at 0.8362 0.1957 0.1081; neighbours 1 U at 1.77 Å
O ×1 at 0.8190 0.2289 0.3554; neighbours 1 U at 1.82 Å, 1 Mg at 2.08 Å
O ×1 at 0.2424 0.8038 0.8568; neighbours 1 U at 1.83 Å, 1 Mg at 2.08 Å
O ×1 at 0.1910 0.8524 0.6099; neighbours 1 U at 1.77 Å
O ×1 at 0.3352 0.5413 0.2961; neighbours 1 O at 1.25 Å
O ×1 at 0.5499 0.3366 0.7871; neighbours 1 O at 1.24 Å
O ×1 at 0.1292 0.8162 0.0482; neighbours 1 O at 1.29 Å, 1 Mg at 2.25 Å
O ×1 at 0.1887 0.9420 0.4181; neighbours 1 O at 1.24 Å
O ×1 at 0.9171 0.1815 0.9220; neighbours 1 O at 1.25 Å
O ×1 at 0.8244 0.0999 0.5468; neighbours 1 O at 1.28 Å, 1 Mg at 2.32 Å
O ×1 at 0.3556 0.6160 0.2179; neighbours 2 O at 1.25–1.28 Å
O ×1 at 0.4036 0.5826 0.4825; neighbours 1 O at 1.20 Å
O ×1 at 0.5064 0.4160 0.9688; neighbours 1 O at 1.20 Å
O ×1 at 0.6201 0.3677 0.7095; neighbours 2 O at 1.24–1.28 Å
O ×1 at 0.2180 0.2263 0.9238; neighbours 1 O at 1.28 Å, 1 Mg at 2.20 Å
O ×1 at 0.6882 0.8516 0.5538; neighbours 1 O at 1.25 Å
O ×1 at 0.8683 0.7003 0.0597; neighbours 1 O at 1.24 Å
O ×1 at 0.2381 0.2390 0.4241; neighbours 1 O at 1.28 Å, 1 Mg at 2.21 Å
O ×1 at 0.0169 0.7161 0.0120; neighbours 2 O at 1.24–1.29 Å
O ×1 at 0.3098 0.0484 0.4081; neighbours 2 O at 1.24–1.28 Å
O ×1 at 0.0253 0.3011 0.9125; neighbours 2 O at 1.25–1.28 Å
O ×1 at 0.7175 0.9988 0.5078; neighbours 2 O at 1.25–1.28 Å
O ×1 at 0.5254 0.5421 0.1759; neighbours 1 O at 1.28 Å, 1 U at 2.74 Å
O ×1 at 0.5624 0.4512 0.4801; neighbours 1 O at 1.20 Å, 1 Mg at 2.31 Å
O ×1 at 0.5498 0.5688 0.9881; neighbours 1 O at 1.20 Å, 1 Mg at 2.31 Å
O ×1 at 0.5395 0.5409 0.6700; neighbours 1 O at 1.28 Å, 1 U at 2.72 Å
Volume 322.8 Å³ per formula unit, formation energy -1.089 eV/atom

ZnS
Space group P1 (No. 1), 100 atoms in the conventional cell
Cell: a = 12.517 Å, b = 12.759 Å, c = 13.411 Å, α = 86.27 °, β = 85.27 °, γ = 85.99 °
Zn: neighbours 2 to 5 S at 2.20–2.78 Å, 0 to 2 Zn at 2.38–2.47 Å
S: neighbours 1 to 5 Zn at 2.20–2.78 Å, 0 to 2 S at 2.04–2.16 Å
Volume 42.5 Å³ per formula unit, formation energy -0.547 eV/atom